# Relaxed crystal structures (calculated, ±0.07 eV/atom)

### Mg149Tc
Space group P-6m2 (No. 187), 150 atoms in the conventional cell
Cell: a = 15.864 Å, c = 15.506 Å
Mg ×6 at 0.7310 0.6673 0.5000; neighbours 12 Mg at 3.14–3.30 Å
Mg ×6 at 0.5231 0.6681 0.5000; neighbours 11 Mg at 2.97–3.30 Å, 1 Tc at 3.00 Å
Mg ×3 at 0.7324 0.8662 0.5000; neighbours 12 Mg at 3.14–3.23 Å
Mg ×3 at 0.9332 0.8663 0.5000; neighbours 12 Mg at 3.17–3.18 Å
Mg ×3 at 0.5320 0.0640 0.5000; neighbours 12 Mg at 3.15–3.25 Å
Mg ×3 at 0.7337 0.2663 0.5000; neighbours 12 Mg at 3.15–3.20 Å
Mg ×6 at 0.3963 0.7927 0.6571; neighbours 1 Tc at 2.99 Å, 11 Mg at 3.00–3.28 Å
Mg ×12 at 0.5986 0.9981 0.6657; neighbours 12 Mg at 3.14–3.24 Å
Mg ×6 at 0.8001 0.1999 0.6659; neighbours 12 Mg at 3.15–3.20 Å
Mg ×6 at 0.5998 0.1997 0.6664; neighbours 12 Mg at 3.17–3.19 Å
Mg ×12 at 0.8004 0.8003 0.6669; neighbours 12 Mg at 3.15–3.19 Å
Mg ×2 at 0.0000 0.0000 0.6670; neighbours 12 Mg at 3.17 Å
Mg ×6 at 0.6020 0.8010 0.6671; neighbours 12 Mg at 3.14–3.20 Å
Mg ×12 at 0.3337 0.8656 0.8308; neighbours 12 Mg at 3.14–3.28 Å
Mg ×2 at 0.3333 0.6667 0.8324; neighbours 12 Mg at 3.15–3.22 Å
Mg ×12 at 0.7328 0.0664 0.8328; neighbours 12 Mg at 3.16–3.19 Å
Mg ×6 at 0.5333 0.0667 0.8331; neighbours 12 Mg at 3.17–3.18 Å
Mg ×6 at 0.9333 0.8665 0.8338; neighbours 12 Mg at 3.16 Å
Mg ×6 at 0.7333 0.2667 0.8333; neighbours 12 Mg at 3.17 Å
Mg ×6 at 0.1333 0.8667 0.8340; neighbours 12 Mg at 3.15–3.19 Å
Mg ×3 at 0.5993 0.7996 0.0000; neighbours 12 Mg at 3.16–3.20 Å
Mg ×3 at 0.4000 0.7999 0.0000; neighbours 12 Mg at 3.16–3.19 Å
Mg ×6 at 0.7999 0.8000 0.0000; neighbours 12 Mg at 3.16–3.18 Å
Mg ×6 at 0.5997 0.9993 0.0000; neighbours 12 Mg at 3.16–3.20 Å
Mg ×1 at 0.0000 0.0000 0.0000; neighbours 12 Mg at 3.16 Å
Mg ×3 at 0.5998 0.1997 0.0000; neighbours 12 Mg at 3.17 Å
Mg ×3 at 0.3998 0.1999 0.0000; neighbours 12 Mg at 3.17 Å
Tc ×1 at 0.3333 0.6667 0.5000; neighbours 12 Mg at 2.99 Å
Volume 3379.2 Å³ per formula unit, formation energy 0.007 eV/atom

### EuSnV4O12
Space group P1 (No. 1), 18 atoms in the conventional cell
Cell: a = 5.821 Å, b = 5.884 Å, c = 7.251 Å, α = 89.64 °, β = 89.90 °, γ = 71.72 °
Eu ×1 at 0.4888 0.4386 0.4971; neighbours 8 O at 2.30–2.56 Å
V ×1 at 0.9316 0.4568 0.7617; neighbours 5 O at 1.64–1.91 Å
V ×1 at 0.9430 0.4511 0.2485; neighbours 5 O at 1.65–1.96 Å
V ×1 at 0.4707 0.9801 0.7179; neighbours 5 O at 1.65–2.09 Å
V ×1 at 0.4732 0.9778 0.2320; neighbours 5 O at 1.66–2.16 Å
Sn ×1 at 0.9998 0.8724 0.0018; neighbours 6 O at 2.13–2.93 Å
O ×1 at 0.7371 0.3096 0.7923; neighbours 1 V at 1.64 Å, 1 Eu at 2.56 Å
O ×1 at 0.7473 0.3021 0.2252; neighbours 1 V at 1.65 Å, 1 Eu at 2.46 Å
O ×1 at 0.3224 0.7874 0.6824; neighbours 1 V at 1.65 Å, 1 Eu at 2.40 Å, 1 Sn at 2.92 Å
O ×1 at 0.3331 0.7796 0.2857; neighbours 1 V at 1.66 Å, 1 Eu at 2.45 Å, 1 Sn at 2.76 Å
O ×1 at 0.2591 0.2809 0.7064; neighbours 2 V at 1.81–1.91 Å, 1 Eu at 2.39 Å
O ×1 at 0.2681 0.2768 0.3048; neighbours 2 V at 1.87–1.89 Å, 1 Eu at 2.30 Å
O ×1 at 0.7741 0.7827 0.7988; neighbours 2 V at 1.87 Å, 1 Sn at 2.15 Å
O ×1 at 0.7953 0.7907 0.2219; neighbours 2 V at 1.85–1.92 Å, 1 Sn at 2.13 Å
O ×1 at 0.0499 0.4763 0.9977; neighbours 2 V at 1.86–1.94 Å, 1 Sn at 2.26 Å
O ×1 at 0.8790 0.4980 0.5136; neighbours 2 V at 1.83–1.96 Å, 1 Eu at 2.41 Å
O ×1 at 0.4353 0.0206 0.0033; neighbours 2 V at 1.68–2.09 Å, 1 Sn at 2.93 Å
O ×1 at 0.5924 0.0182 0.5089; neighbours 2 V at 1.71–2.16 Å, 1 Eu at 2.36 Å
Volume 235.8 Å³ per formula unit, formation energy -2.372 eV/atom

### Sc3As
Space group P6_3/mmc (No. 194), 8 atoms in the conventional cell
Cell: a = 6.160 Å, c = 4.817 Å
Sc ×6 at 0.3427 0.1714 0.7500; neighbours 4 As at 2.96–3.08 Å, 8 Sc at 2.99–3.17 Å
As ×2 at 0.6667 0.3333 0.2500; neighbours 12 Sc at 2.96–3.08 Å
Volume 79.1 Å³ per formula unit, formation energy -0.505 eV/atom

### NaCa3UH16C3SO25F
Space group P-1 (No. 2), 102 atoms in the conventional cell
Cell: a = 9.506 Å, b = 9.529 Å, c = 13.989 Å, α = 90.21 °, β = 92.61 °, γ = 119.60 °
Na ×2 at 0.0241 0.0137 0.7153; neighbours 6 O at 2.32–2.69 Å
Ca ×2 at 0.4541 0.1245 0.7700; neighbours 1 F at 2.28 Å, 7 O at 2.34–2.60 Å
Ca ×2 at 0.7182 0.5852 0.7756; neighbours 1 F at 2.32 Å, 7 O at 2.35–2.59 Å
Ca ×2 at 0.9104 0.3192 0.7820; neighbours 1 F at 2.30 Å, 7 O at 2.35–2.68 Å
U ×2 at 0.3652 0.6800 0.8232; neighbours 8 O at 1.79–2.43 Å
H ×2 at 0.2997 0.0584 0.5686; neighbours 1 O at 0.97 Å
H ×2 at 0.1964 0.8994 0.6157; neighbours 1 O at 0.98 Å
H ×2 at 0.7604 0.7045 0.5714; neighbours 1 O at 0.97 Å
H ×2 at 0.7094 0.8134 0.6190; neighbours 1 O at 0.98 Å
H ×2 at 0.9543 0.2398 0.5745; neighbours 1 O at 0.97 Å
H ×2 at 0.1223 0.3034 0.6199; neighbours 1 O at 0.98 Å
H ×2 at 0.7174 0.5088 0.9786; neighbours 1 O at 0.97 Å
H ×2 at 0.7574 0.6878 0.9777; neighbours 1 O at 0.96 Å
H ×2 at 0.8292 0.3116 0.9862; neighbours 1 O at 0.96 Å
H ×2 at 0.0036 0.3345 0.9968; neighbours 1 O at 0.97 Å
H ×2 at 0.3649 0.9894 0.4128; neighbours 1 O at 0.97 Å
H ×2 at 0.4885 0.1637 0.4512; neighbours 1 O at 0.97 Å
H ×2 at 0.6082 0.6215 0.4127; neighbours 1 O at 0.97 Å
H ×2 at 0.6688 0.5054 0.4497; neighbours 1 O at 0.97 Å
H ×2 at 0.0027 0.3740 0.4110; neighbours 1 O at 0.97 Å
H ×2 at 0.8354 0.3227 0.4526; neighbours 1 O at 0.97 Å
C ×2 at 0.2980 0.3520 0.8126; neighbours 3 O at 1.25–1.30 Å
C ×2 at 0.1054 0.7501 0.8035; neighbours 3 O at 1.24–1.30 Å
C ×2 at 0.6912 0.9365 0.8120; neighbours 3 O at 1.24–1.30 Å
S ×2 at 0.6799 0.3372 0.6132; neighbours 4 O at 1.46–1.48 Å
O ×2 at 0.3615 0.6802 0.9530; neighbours 1 U at 1.82 Å
O ×2 at 0.3626 0.6740 0.6953; neighbours 1 U at 1.79 Å
O ×2 at 0.4445 0.4738 0.8224; neighbours 1 C at 1.30 Å, 1 Ca at 2.40 Å, 1 U at 2.43 Å
O ×2 at 0.1859 0.3913 0.8179; neighbours 1 C at 1.30 Å, 1 Ca at 2.38 Å, 1 U at 2.42 Å
O ×2 at 0.2674 0.2098 0.7994; neighbours 1 C at 1.25 Å, 1 Ca at 2.34 Å, 1 Na at 2.39 Å
O ×2 at 0.0811 0.6044 0.8135; neighbours 1 C at 1.30 Å, 1 Ca at 2.41 Å, 1 U at 2.42 Å
O ×2 at 0.2573 0.8609 0.8125; neighbours 1 C at 1.30 Å, 1 Ca at 2.37 Å, 1 U at 2.40 Å
O ×2 at 0.9944 0.7814 0.7863; neighbours 1 C at 1.24 Å, 1 Na at 2.32 Å, 1 Ca at 2.35 Å
O ×2 at 0.5693 0.9618 0.8181; neighbours 1 C at 1.30 Å, 1 Ca at 2.38 Å, 1 U at 2.42 Å
O ×2 at 0.6544 0.7875 0.8257; neighbours 1 C at 1.30 Å, 1 Ca at 2.40 Å, 1 U at 2.41 Å
O ×2 at 0.8292 0.0438 0.7926; neighbours 1 C at 1.24 Å, 1 Na at 2.32 Å, 1 Ca at 2.35 Å
O ×2 at 0.8357 0.4712 0.6530; neighbours 1 S at 1.48 Å, 2 Ca at 2.59 Å
O ×2 at 0.6628 0.1846 0.6506; neighbours 1 S at 1.48 Å, 2 Ca at 2.50–2.68 Å
O ×2 at 0.5480 0.3582 0.6507; neighbours 1 S at 1.48 Å, 2 Ca at 2.57–2.60 Å
O ×2 at 0.6724 0.3338 0.5087; neighbours 1 S at 1.46 Å
O ×2 at 0.2599 0.0155 0.6308; neighbours 2 H at 0.97 Å, 1 Ca at 2.46 Å, 1 Na at 2.57 Å
O ×2 at 0.7647 0.7520 0.6339; neighbours 2 H at 0.97 Å, 1 Ca at 2.46 Å, 1 Na at 2.69 Å
O ×2 at 0.0086 0.2463 0.6362; neighbours 2 H at 0.97 Å, 1 Ca at 2.51 Å, 1 Na at 2.55 Å
O ×2 at 0.3991 0.0855 0.9506; neighbours 1 Ca at 2.59 Å
O ×2 at 0.7812 0.6112 0.9480; neighbours 2 H at 0.96 Å, 1 Ca at 2.44 Å
O ×2 at 0.9126 0.3069 0.9520; neighbours 2 H at 0.96 Å, 1 Ca at 2.38 Å
O ×2 at 0.3739 0.0846 0.4446; neighbours 2 H at 0.97 Å
O ×2 at 0.7003 0.6185 0.4437; neighbours 2 H at 0.97 Å
O ×2 at 0.9140 0.2876 0.4434; neighbours 2 H at 0.97 Å
O ×2 at 0.0669 0.0267 0.9854; neighbours 1 O at 1.21 Å
F ×2 at 0.6914 0.3419 0.8250; neighbours 3 Ca at 2.28–2.32 Å
Volume 550.1 Å³ per formula unit, formation energy -1.739 eV/atom

### NdNiAl2
Space group Cmcm (No. 63), 16 atoms in the conventional cell
Cell: a = 4.060 Å, b = 10.611 Å, c = 6.917 Å
Nd ×4 at 0.5000 0.4441 0.7500; neighbours 5 Ni at 2.91–3.86 Å, 10 Al at 3.16–3.38 Å, 4 Nd at 3.66–4.06 Å
Al ×8 at 0.5000 0.1655 0.5562; neighbours 3 Ni at 2.45–2.50 Å, 3 Al at 2.68–2.82 Å, 5 Nd at 3.16–3.38 Å
Ni ×4 at 0.0000 0.2179 0.7500; neighbours 6 Al at 2.45–2.50 Å, 5 Nd at 2.91–3.86 Å
Volume 74.5 Å³ per formula unit, formation energy -0.621 eV/atom

### ErC3O8
Space group P2_12_12_1 (No. 19), 48 atoms in the conventional cell
Cell: a = 6.949 Å, b = 7.775 Å, c = 11.871 Å
Er ×4 at 0.7190 0.3831 0.2896; neighbours 7 O at 2.16–2.51 Å
C ×4 at 0.3047 0.2516 0.4306; neighbours 2 O at 1.16 Å
C ×4 at 0.0013 0.7713 0.5759; neighbours 3 O at 1.25–1.30 Å
C ×4 at 0.0506 0.5362 0.2602; neighbours 3 O at 1.27–1.29 Å
O ×4 at 0.7209 0.2664 0.4861; neighbours 1 C at 1.16 Å, 1 Er at 2.50 Å
O ×4 at 0.3977 0.2689 0.3505; neighbours 1 C at 1.16 Å, 1 Er at 2.51 Å
O ×4 at 0.9570 0.7785 0.4699; neighbours 1 C at 1.30 Å
O ×4 at 0.5890 0.6018 0.3841; neighbours 1 C at 1.25 Å, 1 Er at 2.23 Å
O ×4 at 0.7934 0.1195 0.2516; neighbours 1 C at 1.27 Å, 1 Er at 2.16 Å
O ×4 at 0.0214 0.4370 0.3453; neighbours 1 C at 1.29 Å, 1 Er at 2.24 Å
O ×4 at 0.5494 0.3628 0.1269; neighbours 1 C at 1.26 Å, 1 Er at 2.27 Å
O ×4 at 0.9121 0.5470 0.1878; neighbours 1 C at 1.29 Å, 1 Er at 2.21 Å
Volume 160.3 Å³ per formula unit, formation energy -1.808 eV/atom

### TiCuAl
Space group Amm2 (No. 38), 24 atoms in the conventional cell
Cell: a = 8.073 Å, b = 5.064 Å, c = 8.537 Å
Ti ×4 at 0.3069 0.0000 0.3349; neighbours 5 Cu at 2.84–2.97 Å, 7 Al at 2.89–2.97 Å, 4 Ti at 2.98–3.12 Å
Ti ×4 at 0.1812 0.0000 0.6633; neighbours 5 Al at 2.86–2.95 Å, 7 Cu at 2.87–2.97 Å, 4 Ti at 2.93–3.10 Å
Al ×4 at 0.2386 0.0000 0.9935; neighbours 4 Cu at 2.44–2.50 Å, 2 Al at 2.62 Å, 6 Ti at 2.86–2.97 Å
Al ×4 at 0.5000 0.2433 0.5935; neighbours 2 Cu at 2.42–2.55 Å, 4 Al at 2.46–2.62 Å, 6 Ti at 2.89–2.97 Å
Cu ×2 at 0.5000 0.0000 0.8370; neighbours 6 Al at 2.42–2.55 Å, 6 Ti at 2.97 Å
Cu ×4 at 0.0000 0.7600 0.4116; neighbours 4 Cu at 2.40–2.63 Å, 2 Al at 2.44 Å, 6 Ti at 2.84–2.89 Å
Cu ×2 at 0.0000 0.0000 0.1694; neighbours 4 Cu at 2.40–2.56 Å, 2 Al at 2.44 Å, 6 Ti at 2.85–2.92 Å
Volume 43.6 Å³ per formula unit, formation energy -0.278 eV/atom

### Ce5O9
Space group P-1 (No. 2), 28 atoms in the conventional cell
Cell: a = 6.680 Å, b = 7.780 Å, c = 8.684 Å, α = 77.03 °, β = 74.93 °, γ = 73.11 °
Ce ×2 at 0.8927 0.8547 0.7030; neighbours 8 O at 2.37–2.57 Å
Ce ×2 at 0.8698 0.3588 0.6879; neighbours 7 O at 2.35–2.46 Å
Ce ×2 at 0.2933 0.9330 0.9176; neighbours 7 O at 2.25–2.56 Å
Ce ×2 at 0.5241 0.2447 0.4797; neighbours 7 O at 2.17–2.52 Å
Ce ×2 at 0.2882 0.4638 0.9126; neighbours 7 O at 2.25–2.35 Å
O ×2 at 0.0313 0.4745 0.1562; neighbours 4 Ce at 2.25–2.54 Å
O ×2 at 0.0269 0.9303 0.1536; neighbours 4 Ce at 2.27–2.54 Å
O ×2 at 0.1860 0.3349 0.4658; neighbours 4 Ce at 2.19–2.53 Å
O ×2 at 0.5035 0.5683 0.3391; neighbours 4 Ce at 2.29–2.52 Å
O ×2 at 0.3638 0.6460 0.0508; neighbours 4 Ce at 2.25–2.40 Å
O ×2 at 0.2501 0.7474 0.7671; neighbours 4 Ce at 2.26–2.46 Å
O ×2 at 0.1601 0.8463 0.4625; neighbours 4 Ce at 2.17–2.43 Å
O ×2 at 0.6676 0.8394 0.9796; neighbours 4 Ce at 2.26–2.56 Å
O ×2 at 0.5035 0.9844 0.6694; neighbours 4 Ce at 2.27–2.57 Å
Volume 205.8 Å³ per formula unit, formation energy -3.799 eV/atom

---

# MoTc3 polymorphs (±0.6 kcal/mol)

A) P-6m2, 58.4 Å³ per formula unit, relative energy 0.0 kcal/mol; a = 2.749 Å, c = 8.919 Å
   Tc (0.333, 0.667, 0.000): 12 Tc at 2.68–2.75 Å
   Tc (0.667, 0.333, 0.758): 9 Tc at 2.68–2.75 Å, 3 Mo at 2.79 Å
   Mo (0.333, 0.667, 0.500): 6 Mo at 2.75 Å, 6 Tc at 2.79 Å

B) Pm-3m, 58.4 Å³ per formula unit, relative energy 0.1 kcal/mol; a = 3.880 Å
   Tc (0.500, 0.000, 0.000): 4 Mo at 2.74 Å, 8 Tc at 2.74 Å
   Mo (0.500, 0.500, 0.500): 12 Tc at 2.74 Å

C) I4/mmm, 58.5 Å³ per formula unit, relative energy 0.7 kcal/mol; a = 3.879 Å, c = 7.769 Å
   Tc (0.500, 0.000, 0.750): 8 Tc at 2.74 Å, 4 Mo at 2.74 Å
   Tc (0.500, 0.500, 0.000): 4 Mo at 2.74 Å, 8 Tc at 2.74 Å
   Mo (0.000, 0.000, 0.000): 12 Tc at 2.74 Å